## Crystal structure (computed, ±0.05 eV per atom)

VAl27
Space group P1 (No. 1), 56 atoms in the conventional cell
Cell: a = 9.393 Å, b = 10.601 Å, c = 11.180 Å, α = 68.52 °, β = 70.19 °, γ = 70.86 °
Al ×1 at 0.7413 0.1169 0.9769; neighbours 9 Al at 2.70–2.87 Å
Al ×1 at 0.0519 0.4030 0.2916; neighbours 10 Al at 2.66–3.00 Å
Al ×1 at 0.0953 0.0316 0.7830; neighbours 9 Al at 2.74–2.93 Å
Al ×1 at 0.9935 0.0101 0.0913; neighbours 6 Al at 2.68–2.83 Å
Al ×1 at 0.7362 0.8848 0.1940; neighbours 11 Al at 2.68–2.91 Å
Al ×1 at 0.9999 0.7083 0.2500; neighbours 8 Al at 2.68–3.00 Å
Al ×1 at 0.3401 0.1166 0.5824; neighbours 9 Al at 2.69–2.87 Å
Al ×1 at 0.5950 0.2058 0.1973; neighbours 9 Al at 2.72–2.97 Å
Al ×1 at 0.3365 0.4311 0.1208; neighbours 10 Al at 2.74–3.01 Å
Al ×1 at 0.6321 0.4038 0.9367; neighbours 9 Al at 2.67–3.01 Å
Al ×1 at 0.2508 0.1551 0.8774; neighbours 10 Al at 2.65–2.99 Å
Al ×1 at 0.8637 0.3023 0.1854; neighbours 8 Al at 2.65–2.97 Å
Al ×1 at 0.3326 0.5979 0.8480; neighbours 10 Al at 2.73–3.02 Å
Al ×1 at 0.8902 0.0123 0.6660; neighbours 1 V at 2.67 Å, 8 Al at 2.70–2.85 Å
Al ×1 at 0.2915 0.1756 0.3313; neighbours 10 Al at 2.72–2.91 Å
Al ×1 at 0.9822 0.1436 0.4017; neighbours 8 Al at 2.70–2.84 Å
Al ×1 at 0.4233 0.3047 0.9066; neighbours 10 Al at 2.67–2.92 Å
Al ×1 at 0.0629 0.5680 0.0452; neighbours 9 Al at 2.64–2.97 Å
Al ×1 at 0.4597 0.0606 0.1280; neighbours 9 Al at 2.66–2.87 Å
Al ×1 at 0.1172 0.8893 0.3387; neighbours 7 Al at 2.70–2.91 Å
Al ×1 at 0.8112 0.0193 0.3357; neighbours 10 Al at 2.71–2.96 Å
Al ×1 at 0.9696 0.5098 0.4978; neighbours 9 Al at 2.65–2.92 Å
Al ×1 at 0.3047 0.6500 0.2432; neighbours 7 Al at 2.64–2.99 Å, 1 V at 2.92 Å
Al ×1 at 0.5226 0.9445 0.4238; neighbours 10 Al at 2.76–2.96 Å
Al ×1 at 0.1112 0.3151 0.6774; neighbours 11 Al at 2.65–2.99 Å
Al ×1 at 0.8341 0.2614 0.7205; neighbours 7 Al at 2.69–2.96 Å
Al ×1 at 0.9358 0.2821 0.9351; neighbours 9 Al at 2.71–2.96 Å
Al ×1 at 0.2962 0.9237 0.0880; neighbours 9 Al at 2.66–2.89 Å
Al ×1 at 0.1803 0.7910 0.9859; neighbours 9 Al at 2.70–2.86 Å
Al ×1 at 0.1702 0.2199 0.1119; neighbours 6 Al at 2.65–2.99 Å
Al ×1 at 0.3001 0.3864 0.4122; neighbours 9 Al at 2.73–3.00 Å, 1 V at 2.81 Å
Al ×1 at 0.4201 0.3175 0.6494; neighbours 1 V at 2.67 Å, 8 Al at 2.76–3.01 Å
Al ×1 at 0.4467 0.7951 0.3048; neighbours 1 V at 2.68 Å, 9 Al at 2.71–2.90 Å
Al ×1 at 0.1442 0.4455 0.8373; neighbours 9 Al at 2.72–3.01 Å
Al ×1 at 0.5977 0.0701 0.8285; neighbours 7 Al at 2.72–2.99 Å, 1 V at 2.76 Å
Al ×1 at 0.8979 0.8498 0.9316; neighbours 8 Al at 2.64–2.91 Å, 1 V at 2.77 Å
Al ×1 at 0.6924 0.6737 0.4414; neighbours 10 Al at 2.66–3.00 Å, 1 V at 2.84 Å
Al ×1 at 0.3742 0.7067 0.5774; neighbours 9 Al at 2.62–2.96 Å, 1 V at 2.73 Å
Al ×1 at 0.1928 0.9582 0.5352; neighbours 9 Al at 2.62–2.93 Å
Al ×1 at 0.6403 0.0083 0.5892; neighbours 1 V at 2.61 Å, 9 Al at 2.63–2.85 Å
Al ×1 at 0.6100 0.2564 0.4154; neighbours 8 Al at 2.63–2.87 Å, 1 V at 2.71 Å
Al ×1 at 0.5038 0.6622 0.9626; neighbours 9 Al at 2.66–3.01 Å, 1 V at 2.85 Å
Al ×1 at 0.8187 0.5712 0.9763; neighbours 7 Al at 2.63–2.96 Å, 1 V at 2.72 Å
Al ×1 at 0.7638 0.5932 0.2248; neighbours 9 Al at 2.66–2.99 Å, 1 V at 2.85 Å
Al ×1 at 0.8429 0.5466 0.7437; neighbours 7 Al at 2.63–2.99 Å, 1 V at 2.82 Å
Al ×1 at 0.5844 0.7367 0.6745; neighbours 1 V at 2.62 Å, 10 Al at 2.70–2.96 Å
Al ×1 at 0.1912 0.5823 0.5459; neighbours 7 Al at 2.66–2.98 Å, 1 V at 2.71 Å
Al ×1 at 0.5862 0.4747 0.6735; neighbours 9 Al at 2.69–2.91 Å, 1 V at 2.90 Å
Al ×1 at 0.7811 0.3735 0.4724; neighbours 8 Al at 2.67–2.93 Å, 1 V at 2.68 Å
Al ×1 at 0.5748 0.4737 0.1893; neighbours 9 Al at 2.64–3.01 Å, 1 V at 2.75 Å
Al ×1 at 0.8916 0.7797 0.5391; neighbours 8 Al at 2.71–2.91 Å, 1 V at 2.76 Å
Al ×1 at 0.0545 0.7295 0.7293; neighbours 8 Al at 2.74–3.02 Å, 1 V at 2.76 Å
Al ×1 at 0.6098 0.8172 0.0396; neighbours 9 Al at 2.64–2.86 Å, 1 V at 2.67 Å
Al ×1 at 0.4145 0.9213 0.8151; neighbours 9 Al at 2.65–2.93 Å, 1 V at 2.79 Å
V ×1 at 0.5004 0.5214 0.4317; neighbours 12 Al at 2.67–2.92 Å
V ×1 at 0.7341 0.8110 0.7880; neighbours 12 Al at 2.61–2.85 Å
Volume 474.0 Å³ per formula unit, formation energy 1.57 eV per formula unit